Mixtures of solids and their lowest-energy products at 0 K (calculated, machine-learned potential)

2 FeSe + Re -> 2 Fe + ReSe2
Formation energies (kJ/mol): FeSe -57; Re 0; Fe 0; ReSe2 -130.
ΔE = 2×(0) + 1×(-130) − 2×(-57) − 1×(0) = -16 ± 18 kJ/mol

Ag2Se + Pm2Se3: no products of lower energy found

PbSe + Sn: no products of lower energy found

TlF3 + Tb -> Tl + TbF3
Formation energies (kJ/mol): TlF3 -734; Tb 0; Tl 0; TbF3 -1698.
ΔE = 1×(0) + 1×(-1698) − 1×(-734) − 1×(0) = -964 ± 10 kJ/mol

RuCl3 + MnCl2: no products of lower energy found

TaBr5 + W: no products of lower energy found

3 WO2 + 3 Tl2O -> 5 Tl + TlW3O9
Formation energies (kJ/mol): WO2 -593.3; Tl2O -162.5; Tl 0.0; TlW3O9 -2603.1.
ΔE = 5×(0.0) + 1×(-2603.1) − 3×(-593.3) − 3×(-162.5) ≈ -336 ± 30 kJ/mol

MgF2 + Cr: no products of lower energy found

* * *

3 FeSe + 2 Ce → 3 Fe + Ce2Se3   -9.48 ± 0.3 eV
2 GdBr3 + 3 Sr → 2 Gd + 3 SrBr2   -5.27 ± 0.2 eV
4 RuBr3 + 3 Zr → 4 Ru + 3 ZrBr4   -15.94 ± 0.4 eV
3 CoCl2 + 2 Tb → 3 Co + 2 TbCl3   -11.23 ± 0.2 eV
SnCl4 + WCl4: no products of lower energy found
Ca3N2 + ScN: no products of lower energy found